# Mixtures of solids and their lowest-energy products at 0 K (computed)

GdCl3 + AsCl3: no products of lower energy found

4 PF5 + 5 Hf → 4 P + 5 HfF4
Formation energies (kcal/mol): PF5 -387.7; Hf 0.0; P 0.0; HfF4 -463.9.
ΔE = 4×(0.0) + 5×(-463.9) − 4×(-387.7) − 5×(0.0) ≈ -769 ± 13 kcal/mol

MnO2 + CO2: no products of lower energy found

Cr2O3 + HfO2: no products of lower energy found

SiCl4 + HgCl2: no products of lower energy found

UO3 + 3 Ca → U + 3 CaO
Formation energies (kcal/mol): UO3 -297; Ca 0; U 0; CaO -152.
ΔE = 1×(0) + 3×(-152) − 1×(-297) − 3×(0) = -159 ± 3 kcal/mol

BeS + Sm2S3: no products of lower energy found

AlI3 + CaI2: no products of lower energy found

Ca3N2 + NdN: no products of lower energy found
NaI + K → Na + KI   -39 ± 6 kJ/mol